Crystal structures (calculated, ±3 kJ/mol per atom)

### Ba6Ca12Cu15Hg3O37
Space group C2/m (No. 12), 146 atoms in the conventional cell
Cell: a = 16.245 Å, b = 5.411 Å, c = 22.728 Å, β = 103.78 °
Ba ×4 at 0.9600 0.5000 0.8799
Ba ×4 at 0.1247 0.0000 0.8746
Ba ×4 at 0.2918 0.5000 0.8746
Ca ×4 at 0.9061 0.5000 0.7183
Ca ×4 at 0.0723 0.0000 0.7169
Ca ×4 at 0.2390 0.5000 0.7168
Ca ×4 at 0.8575 0.5000 0.5726
Ca ×4 at 0.0240 0.0000 0.5722
Ca ×4 at 0.1907 0.5000 0.5721
Cu ×4 at 0.2145 0.0000 0.6433
Cu ×4 at 0.8811 0.0000 0.6434
Cu ×4 at 0.0477 0.5000 0.6433
Cu ×4 at 0.2623 0.0000 0.7862
Cu ×4 at 0.9288 0.0000 0.7865
Cu ×4 at 0.0951 0.5000 0.7862
Cu ×4 at 0.1667 0.0000 0.5000
Cu ×2 at 0.0000 0.5000 0.5000
Hg ×2 at 0.5000 0.5000 0.0000
Hg ×4 at 0.1622 0.5000 1.0000
O ×4 at 0.2998 0.0000 0.9096
O ×4 at 0.9698 0.0000 0.9094
O ×4 at 0.1400 0.5000 0.9096
O ×8 at 0.2974 0.7499 0.6424
O ×8 at 0.9642 0.7501 0.6424
O ×8 at 0.1308 0.2500 0.6424
O ×4 at 0.7500 0.2500 0.5000
O ×8 at 0.9167 0.7500 0.5000
O ×8 at 0.3443 0.7488 0.7841
O ×8 at 0.0118 0.7512 0.7841
O ×8 at 0.1781 0.2500 0.7843
O ×2 at 0.0000 0.5000 0.0000
Volume 970.1 Å³ per formula unit, formation energy -13852 kJ/mol

### Ba6Ca15Cu18Hg3O43
Space group C2/m (No. 12), 170 atoms in the conventional cell
Cell: a = 16.248 Å, b = 5.412 Å, c = 25.808 Å, β = 102.11 °
Ba ×4 at 0.9650 0.0000 0.3949
Ba ×4 at 0.1299 0.5000 0.3903
Ba ×4 at 0.7970 0.5000 0.3903
Ca ×4 at 0.9179 0.0000 0.2537
Ca ×4 at 0.0841 0.5000 0.2525
Ca ×4 at 0.7509 0.5000 0.2525
Ca ×4 at 0.8755 0.0000 0.1264
Ca ×4 at 0.0420 0.5000 0.1260
Ca ×4 at 0.7087 0.5000 0.1260
Ca ×4 at 0.8334 0.0000 0.0001
Ca ×2 at 0.0000 0.5000 0.0000
Cu ×4 at 0.7294 0.0000 0.1881
Cu ×4 at 0.8961 0.5000 0.1881
Cu ×4 at 0.0626 0.0000 0.1881
Cu ×4 at 0.6876 0.0000 0.0626
Cu ×4 at 0.8542 0.5000 0.0627
Cu ×4 at 0.0209 0.0000 0.0626
Cu ×4 at 0.7713 0.0000 0.3129
Cu ×4 at 0.9378 0.5000 0.3133
Cu ×4 at 0.1041 0.0000 0.3129
Hg ×2 at 0.0000 0.5000 0.5000
Hg ×4 at 0.6622 0.5000 0.5000
O ×8 at 0.8533 0.2514 0.3111
O ×8 at 0.0208 0.7489 0.3111
O ×8 at 0.1871 0.2501 0.3113
O ×8 at 0.8124 0.2503 0.1871
O ×8 at 0.9791 0.7500 0.1871
O ×8 at 0.1457 0.2502 0.1871
O ×8 at 0.7708 0.2502 0.0624
O ×8 at 0.9375 0.7501 0.0624
O ×8 at 0.1041 0.2502 0.0624
O ×4 at 0.8036 0.0000 0.4210
O ×4 at 0.9736 0.5000 0.4207
O ×4 at 0.1437 0.0000 0.4210
O ×2 at 0.0000 0.0000 0.5000
Volume 1109.5 Å³ per formula unit, formation energy -16211 kJ/mol

### Ba6Ca3Cu6Hg3O19
Space group C2/m (No. 12), 74 atoms in the conventional cell
Cell: a = 16.221 Å, b = 5.397 Å, c = 13.722 Å, β = 113.21 °
Ba ×4 at 0.9297 0.5000 0.2890
Ba ×4 at 0.0933 0.0000 0.2804
Ba ×4 at 0.2602 0.5000 0.2799
Ca ×4 at 0.8340 0.5000 0.0021
Ca ×2 at 0.0000 0.0000 0.0000
Cu ×4 at 0.2086 0.0000 0.1251
Cu ×4 at 0.8752 0.0000 0.1258
Cu ×4 at 0.0415 0.5000 0.1252
Hg ×2 at 0.0000 0.0000 0.5000
Hg ×4 at 0.6626 0.0000 0.5000
O ×8 at 0.2904 0.2512 0.1224
O ×8 at 0.9579 0.2488 0.1225
O ×8 at 0.1243 0.7500 0.1229
O ×4 at 0.2772 0.0000 0.3418
O ×4 at 0.9472 0.0000 0.3415
O ×4 at 0.1174 0.5000 0.3418
O ×2 at 0.0000 0.5000 0.5000
Volume 552.0 Å³ per formula unit, formation energy -6748 kJ/mol

### Ba10Ca5Cu10Hg5O31
Space group P-1 (No. 2), 61 atoms in the conventional cell
Cell: a = 8.555 Å, b = 8.555 Å, c = 13.179 Å, α = 97.46 °, β = 105.04 °, γ = 90.00 °
Ba ×2 at 0.4162 0.4581 0.7904
Ba ×2 at 0.6099 0.0563 0.7791
Ba ×2 at 0.0121 0.2576 0.7791
Ba ×2 at 0.2133 0.8552 0.7791
Ba ×2 at 0.8108 0.6540 0.7784
Ca ×2 at 0.3011 0.4008 0.5027
Ca ×1 at 0.5000 0.0000 0.5000
Ca ×2 at 0.8998 0.2002 0.5000
Cu ×2 at 0.4500 0.7242 0.6246
Cu ×2 at 0.6492 0.3251 0.6246
Cu ×2 at 0.0503 0.5249 0.6246
Cu ×2 at 0.2499 0.1256 0.6247
Cu ×2 at 0.8494 0.9245 0.6235
Hg ×2 at 0.2137 0.5965 0.0000
Hg ×2 at 0.4035 0.2138 0.0000
Hg ×1 at 0.0000 0.0000 0.0000
O ×2 at 0.5395 0.7736 0.8414
O ×2 at 0.7418 0.3651 0.8414
O ×2 at 0.1313 0.5713 0.8415
O ×2 at 0.3334 0.1630 0.8415
O ×2 at 0.9377 0.9689 0.8443
O ×2 at 0.2485 0.6258 0.6225
O ×2 at 0.4495 0.2233 0.6225
O ×2 at 0.8490 0.4245 0.6226
O ×2 at 0.0493 0.0241 0.6231
O ×2 at 0.6491 0.8251 0.6230
O ×2 at 0.5503 0.5250 0.6223
O ×2 at 0.7496 0.1247 0.6231
O ×2 at 0.1476 0.3240 0.6225
O ×2 at 0.3492 0.9246 0.6228
O ×2 at 0.9487 0.7245 0.6230
O ×1 at 0.5000 0.5000 0.0000
Volume 923.0 Å³ per formula unit, formation energy -11298 kJ/mol

### Ba6Ca6Cu9Hg3O25
Space group C2/m (No. 12), 98 atoms in the conventional cell
Cell: a = 16.232 Å, b = 5.404 Å, c = 16.666 Å, β = 108.95 °
Ba ×4 at 0.7250 0.5000 0.6758
Ba ×4 at 0.3921 0.5000 0.6756
Ba ×4 at 0.5561 0.0000 0.6684
Ca ×4 at 0.7994 0.5000 0.8983
Ca ×4 at 0.4660 0.5000 0.8978
Ca ×4 at 0.6320 0.0000 0.8960
Cu ×4 at 0.5997 0.5000 0.7991
Cu ×4 at 0.7663 0.0000 0.7996
Cu ×4 at 0.4335 0.0000 0.7996
Cu ×4 at 0.3333 0.5000 0.0001
Cu ×2 at 0.0000 0.5000 0.0000
Hg ×2 at 0.5000 0.5000 0.5000
Hg ×4 at 0.6623 0.0000 0.5000
O ×8 at 0.6845 0.2512 0.8023
O ×8 at 0.8506 0.7500 0.8019
O ×8 at 0.5170 0.7488 0.8022
O ×4 at 0.5423 0.5000 0.6269
O ×4 at 0.7123 0.0000 0.6266
O ×4 at 0.3720 0.0000 0.6265
O ×8 at 0.4167 0.2500 0.0000
O ×4 at 0.2500 0.7500 0.0000
O ×2 at 0.5000 0.0000 0.5000
Volume 691.4 Å³ per formula unit, formation energy -9125 kJ/mol

### Ba3CaCu6La2O14
Space group Cmm2 (No. 35), 52 atoms in the conventional cell
Cell: a = 7.619 Å, b = 7.733 Å, c = 11.623 Å
Ba ×2 at 0.0000 0.0000 0.8134
Ba ×2 at 0.5000 0.0000 0.8155
Ba ×2 at 0.0000 0.0000 0.1811
Ca ×2 at 0.5000 0.0000 0.5018
La ×2 at 0.5000 0.0000 0.1950
La ×2 at 0.0000 0.0000 0.4961
Cu ×4 at 0.7500 0.2500 0.6466
Cu ×4 at 0.7500 0.2500 0.3497
Cu ×4 at 0.2500 0.7500 0.0036
O ×4 at 0.2500 0.7500 0.8464
O ×4 at 0.7500 0.2500 0.1620
O ×4 at 0.7501 0.0000 0.6298
O ×4 at 0.5000 0.7495 0.6278
O ×4 at 0.7433 0.0000 0.3597
O ×4 at 0.5000 0.7571 0.3568
O ×4 at 0.7169 0.0000 0.0162
Volume 342.4 Å³ per formula unit, formation energy -5180 kJ/mol